## Lowest-energy products of mixtures of solids, 0 K (calculated, from a machine-learned potential)

CdO + Rb2O → Rb2CdO2
Formation energies (kJ/mol): CdO -257; Rb2O -324; Rb2CdO2 -632.
ΔE = 1×(-632) − 1×(-257) − 1×(-324) = -51 ± 8 kJ/mol

2 NaCl + 3 MgCl2 → Na2Mg3Cl8
Formation energies (kJ/mol): NaCl -412.8; MgCl2 -643.6; Na2Mg3Cl8 -2759.3.
ΔE = 1×(-2759.3) − 2×(-412.8) − 3×(-643.6) ≈ -3 ± 9 kJ/mol


Fe2O3 + 2 Sc = 2 Fe + Sc2O3
Formation energies (eV): Fe2O3 -8.61; Sc 0.00; Fe 0.00; Sc2O3 -19.93.
ΔE = 2×(0.00) + 1×(-19.93) − 1×(-8.61) − 2×(0.00) = -11.32 ± 0.14 eV

2 Sm2Te3 + 3 CuTe = 3 SmTe2 + SmCu3Te3
Formation energies (eV): Sm2Te3 -8.409; CuTe -0.260; SmTe2 -4.361; SmCu3Te3 -4.933.
ΔE = 3×(-4.361) + 1×(-4.933) − 2×(-8.409) − 3×(-0.260) ≈ -0.42 ± 0.5 eV

RbF + XeF6: no products of lower energy found

CrF3 + Pt: no products of lower energy found

PbTe + 2 Tl2Te = Tl4PbTe3
Formation energies (eV): PbTe -0.70; Tl2Te -0.76; Tl4PbTe3 -2.38.
ΔE = 1×(-2.38) − 1×(-0.70) − 2×(-0.76) = -0.16 ± 0.2 eV

Ge3N4 + 4 Al = 3 Ge + 4 AlN
Formation energies (eV): Ge3N4 -1.18; Al 0.00; Ge 0.00; AlN -3.26.
ΔE = 3×(0.00) + 4×(-3.26) − 1×(-1.18) − 4×(0.00) = -11.86 ± 0.9 eV

ErN + DyN: no products of lower energy found

Ta2O5 + Cr2O3 = 2 CrTaO4
Formation energies (eV): Ta2O5 -21.479; Cr2O3 -11.748; CrTaO4 -16.774.
ΔE = 2×(-16.774) − 1×(-21.479) − 1×(-11.748) ≈ -0.32 ± 0.2 eV

GdN + EuN: no products of lower energy found

BeCl2 + CCl4: no products of lower energy found